Relaxed crystal structure (calculated, ±0.03 eV/atom)

Co3Fe3Te2O16
Space group P1 (No. 1), 24 atoms in the conventional cell
Cell: a = 5.695 Å, b = 5.731 Å, c = 9.022 Å, α = 90.45 °, β = 91.42 °, γ = 119.79 °
Fe ×1 at 0.6740 0.8360 0.2103
Fe ×1 at 0.8436 0.6707 0.7164
Fe ×1 at 0.8425 0.1752 0.7097
Co ×1 at 0.1728 0.8304 0.2113
Co ×1 at 0.1733 0.3418 0.2121
Co ×1 at 0.3459 0.1748 0.7102
Te ×1 at 0.3320 0.6700 0.4845
Te ×1 at 0.6510 0.3220 0.9893
O ×1 at 0.1699 0.8325 0.5947
O ×1 at 0.0371 0.5208 0.3308
O ×1 at 0.3383 0.6666 0.1121
O ×1 at 0.0040 0.0029 0.3065
O ×1 at 0.0158 0.0270 0.8073
O ×1 at 0.1755 0.3454 0.5925
O ×1 at 0.4752 0.9660 0.3444
O ×1 at 0.4779 0.5130 0.3448
O ×1 at 0.3265 0.1620 0.0997
O ×1 at 0.6586 0.8315 0.5987
O ×1 at 0.5062 0.4716 0.8430
O ×1 at 0.4970 0.0284 0.8426
O ×1 at 0.6672 0.3166 0.6076
O ×1 at 0.8289 0.6581 0.0950
O ×1 at 0.9575 0.4693 0.8546
O ×1 at 0.8269 0.1659 0.0977
Volume 255.4 Å³ per formula unit, formation energy -1.192 eV/atom

---

Relaxed crystal structures (±1.2 kcal/mol per atom)

### SrSmTiNbO6
Space group F-43m (No. 216), 40 atoms in the conventional cell
Cell: a = 7.911 Å
Sr ×4 at 0.7500 0.7500 0.2500; neighbours 12 O at 2.80 Å
Sm ×4 at 0.7500 0.7500 0.7500; neighbours 12 O at 2.80 Å
Ti ×4 at 0.5000 0.5000 0.0000; neighbours 6 O at 1.97 Å
Nb ×4 at 0.0000 0.0000 0.5000; neighbours 6 O at 1.99 Å
O ×24 at 0.7514 0.0000 0.0000; neighbours 1 Ti at 1.97 Å, 1 Nb at 1.99 Å, 2 Sm at 2.80 Å, 2 Sr at 2.80 Å
Volume 123.8 Å³ per formula unit, formation energy -757 kcal/mol
Same arrangement of atoms: BaInSnNbO6, NaSrDyFeO6, BaCaCrBiO6, KHfSnSbO6

### BaH16O10
Space group C2/c (No. 15), 108 atoms in the conventional cell
Cell: a = 9.134 Å, b = 9.131 Å, c = 11.277 Å, β = 90.56 °
Ba ×4 at 0.5000 0.4989 0.2500; neighbours 8 O at 2.77 Å
H ×8 at 0.6585 0.9425 0.1452; neighbours 1 O at 1.00 Å
H ×8 at 0.7588 0.9124 0.0349; neighbours 1 O at 0.98 Å
H ×8 at 0.3362 0.0636 0.1495; neighbours 1 O at 1.00 Å
H ×8 at 0.2453 0.2083 0.1301; neighbours 1 O at 0.98 Å
H ×8 at 0.5576 0.1619 0.1452; neighbours 1 O at 1.00 Å
H ×8 at 0.5875 0.2608 0.0338; neighbours 1 O at 0.98 Å
H ×8 at 0.2923 0.7474 0.1303; neighbours 1 O at 0.98 Å
H ×8 at 0.4366 0.8391 0.1493; neighbours 1 O at 1.00 Å
O ×8 at 0.4967 0.0007 0.1840; neighbours 1 O at 1.49 Å
O ×8 at 0.7566 0.9045 0.1214; neighbours 2 H at 0.98–1.00 Å, 1 Ba at 2.78 Å
O ×8 at 0.2380 0.1016 0.1240; neighbours 2 H at 0.98–1.00 Å, 1 Ba at 2.77 Å
O ×8 at 0.5954 0.2599 0.1205; neighbours 2 H at 0.98–1.00 Å, 1 Ba at 2.77 Å
O ×8 at 0.3989 0.7407 0.1245; neighbours 2 H at 0.98–1.00 Å, 1 Ba at 2.78 Å
Volume 235.1 Å³ per formula unit, formation energy -774 kcal/mol

### Pd3AuSb8
Space group R-3 (No. 148), 36 atoms in the conventional cell
Cell: a = 9.159 Å, c = 11.230 Å
Sb ×6 at 0.3333 0.6667 0.7935; neighbours 3 Pd at 2.68 Å, 1 Sb at 2.85 Å
Sb ×18 at 0.3361 0.9236 0.2938; neighbours 2 Pd at 2.66 Å, 1 Au at 2.74 Å, 1 Sb at 2.83 Å
Pd ×9 at 0.5000 0.5000 0.5000; neighbours 6 Sb at 2.66–2.68 Å
Au ×3 at 0.3333 0.6667 0.1667; neighbours 6 Sb at 2.74 Å
Volume 271.9 Å³ per formula unit, formation energy -92 kcal/mol

### Zr2Re
Space group P4_2/mnm (No. 136), 30 atoms in the conventional cell
Cell: a = 10.192 Å, c = 5.591 Å
Zr ×4 at 0.3989 0.6011 0.5000; neighbours 9 Zr at 2.83–3.41 Å, 6 Re at 3.15–3.19 Å
Zr ×8 at 0.4665 0.8699 0.5000; neighbours 10 Zr at 2.74–3.40 Å, 4 Re at 2.98–3.08 Å
Zr ×8 at 0.1835 0.8165 0.2495; neighbours 9 Zr at 2.79–3.41 Å, 5 Re at 2.98 Å
Re ×2 at 0.0000 0.0000 0.5000; neighbours 4 Re at 2.62 Å, 8 Zr at 2.99–3.15 Å
Re ×8 at 0.7521 0.9336 0.5000; neighbours 2 Re at 2.62 Å, 10 Zr at 2.98–3.19 Å
Volume 58.1 Å³ per formula unit, formation energy -7 kcal/mol
Same arrangement of atoms: Nb2Pt, W2Os, Mo2Ru, Nb2Al